## Crystal structures (computed, ±0.03 eV per atom)

Er2Cl2O
Space group P-4m2 (No. 115), 5 atoms in the conventional cell
Cell: a = 3.668 Å, c = 7.034 Å
Er ×2 at 0.0000 0.5000 0.1704; neighbours 2 O at 2.19 Å, 5 Cl at 2.90–3.33 Å
Cl ×2 at 0.0000 0.5000 0.6445; neighbours 5 Er at 2.90–3.33 Å
O ×1 at 0.5000 0.5000 0.0000; neighbours 4 Er at 2.19 Å
Volume 94.6 Å³ per formula unit, formation energy -13.62 eV per formula unit

RbErSeCl2O3
Space group P2_1/c (No. 14), 32 atoms in the conventional cell
Cell: a = 6.518 Å, b = 6.935 Å, c = 17.080 Å, β = 105.11 °
Rb ×4 at 0.7363 0.7016 0.5582; neighbours 2 O at 2.95–3.61 Å, 6 Cl at 3.25–4.01 Å
Er ×4 at 0.6407 0.1473 0.7603; neighbours 5 O at 2.27–2.39 Å, 2 Cl at 2.61 Å
Se ×4 at 0.1315 0.3484 0.2049; neighbours 3 O at 1.67–1.71 Å
Cl ×4 at 0.2560 0.8686 0.0812; neighbours 1 Er at 2.62 Å, 3 Rb at 3.29–3.34 Å
Cl ×4 at 0.6086 0.3458 0.1049; neighbours 1 Er at 2.61 Å, 3 Rb at 3.25–4.01 Å
O ×4 at 0.6807 0.6775 0.2573; neighbours 1 Se at 1.71 Å, 2 Er at 2.27–2.37 Å, 1 Rb at 3.61 Å
O ×4 at 0.9972 0.3565 0.2755; neighbours 1 Se at 1.67 Å, 1 Er at 2.27 Å, 1 Rb at 2.95 Å
O ×4 at 0.6865 0.4718 0.7663; neighbours 1 Se at 1.70 Å, 2 Er at 2.27–2.39 Å
Volume 186.3 Å³ per formula unit, formation energy -18.32 eV per formula unit